# Relaxed crystal structures (computed, ±0.05 eV/atom)

NiGe7N10
Space group Pc (No. 7), 36 atoms in the conventional cell
Cell: a = 6.913 Å, b = 7.293 Å, c = 10.146 Å, β = 103.15 °
Ni ×2 at 0.8867 0.4032 0.6283; neighbours 4 N at 2.07–2.21 Å
Ge ×2 at 0.5559 0.4809 0.8297; neighbours 4 N at 1.79–1.91 Å, 1 Ge at 2.76 Å
Ge ×2 at 0.3486 0.5164 0.0310; neighbours 4 N at 1.81–1.96 Å, 1 Ge at 2.76 Å
Ge ×2 at 0.1182 0.8962 0.0733; neighbours 4 N at 1.83–1.86 Å
Ge ×2 at 0.6605 0.8666 0.9915; neighbours 4 N at 1.79–1.84 Å
Ge ×2 at 0.8497 0.1216 0.8115; neighbours 4 N at 1.82–1.90 Å
Ge ×2 at 0.3032 0.1322 0.8826; neighbours 4 N at 1.80–1.83 Å
Ge ×2 at 0.4888 0.8683 0.6882; neighbours 4 N at 1.80–1.83 Å
N ×2 at 0.7613 0.3568 0.7930; neighbours 2 Ge at 1.79–1.82 Å, 1 Ni at 2.08 Å
N ×2 at 0.5897 0.6230 0.9911; neighbours 3 Ge at 1.84–1.96 Å, 1 Ni at 2.21 Å
N ×2 at 0.3348 0.3765 0.8767; neighbours 3 Ge at 1.80–1.86 Å
N ×2 at 0.1350 0.6486 0.0490; neighbours 2 Ge at 1.81–1.83 Å, 1 Ni at 2.09 Å
N ×2 at 0.2943 0.0162 0.7236; neighbours 3 Ge at 1.81–1.84 Å
N ×2 at 0.4492 0.6242 0.6820; neighbours 3 Ge at 1.80–1.84 Å
N ×2 at 0.8831 0.8812 0.1306; neighbours 3 Ge at 1.84–1.90 Å, 1 Ni at 2.07 Å
N ×2 at 0.0787 0.0788 0.9414; neighbours 3 Ge at 1.83–1.86 Å
N ×2 at 0.7071 0.9138 0.8246; neighbours 3 Ge at 1.83 Å
N ×2 at 0.4975 0.0441 0.0212; neighbours 3 Ge at 1.79–1.83 Å
Volume 249.0 Å³ per formula unit, formation energy 0.071 eV/atom

NiGeN2
Space group P4_2/mmc (No. 131), 8 atoms in the conventional cell
Cell: a = 2.997 Å, c = 9.313 Å
Ni ×2 at 0.5000 0.5000 0.5000; neighbours 4 N at 1.95 Å
Ge ×2 at 0.0000 0.0000 0.7500; neighbours 4 N at 1.85 Å
N ×4 at 0.5000 0.0000 0.3658; neighbours 2 Ge at 1.85 Å, 2 Ni at 1.95 Å
Volume 41.8 Å³ per formula unit, formation energy -0.097 eV/atom

NiGe2N2
Space group P2_1/c (No. 14), 20 atoms in the conventional cell
Cell: a = 3.053 Å, b = 6.723 Å, c = 12.293 Å, β = 103.61 °
Ni ×4 at 0.7402 0.7874 0.3744; neighbours 2 N at 1.93 Å, 1 Ge at 2.31 Å
Ge ×4 at 0.4590 0.6243 0.0961; neighbours 3 N at 1.93–1.98 Å, 2 Ge at 2.83–2.86 Å
Ge ×4 at 0.9791 0.0317 0.8493; neighbours 3 N at 1.94–1.97 Å, 1 Ni at 2.31 Å, 2 Ge at 2.83–2.86 Å
N ×4 at 0.8973 0.7388 0.5337; neighbours 3 Ge at 1.93–1.97 Å, 1 Ni at 1.93 Å
N ×4 at 0.5839 0.8302 0.2150; neighbours 1 Ni at 1.93 Å, 3 Ge at 1.94–1.98 Å
Volume 61.3 Å³ per formula unit, formation energy 0.107 eV/atom

Ge2N2O
Space group Cc (No. 9), 20 atoms in the conventional cell
Cell: a = 9.789 Å, b = 5.383 Å, c = 5.882 Å, β = 122.44 °
Ge ×4 at 0.4613 0.9165 0.3652; neighbours 1 O at 1.76 Å, 3 N at 1.83 Å
Ge ×4 at 0.2895 0.4269 0.3741; neighbours 1 O at 1.77 Å, 3 N at 1.81 Å
N ×4 at 0.3695 0.1160 0.5000; neighbours 3 Ge at 1.83 Å
N ×4 at 0.1701 0.5212 0.5132; neighbours 3 Ge at 1.81–1.83 Å
O ×4 at 0.4596 0.6232 0.4975; neighbours 2 Ge at 1.76 Å
Volume 65.4 Å³ per formula unit, formation energy -0.671 eV/atom


# Relaxed crystal structure (±0.03 eV per atom)

### Ge2N2O
Space group Cmc2_1 (No. 36), 20 atoms in the conventional cell
Cell: a = 9.293 Å, b = 5.750 Å, c = 5.102 Å
Ge ×8 at 0.8252 0.6550 0.3823; neighbours 1 O at 1.75 Å, 3 N at 1.82 Å
N ×8 at 0.7921 0.3719 0.2318; neighbours 3 Ge at 1.82 Å
O ×4 at 0.5000 0.2414 0.2999; neighbours 2 Ge at 1.75 Å
Volume 68.2 Å³ per formula unit, formation energy -3.52 eV per formula unit